# Relaxed crystal structures (computed, from a machine-learned potential, ±0.03 eV/atom)

Li6Co5O10
Space group P-1 (No. 2), 21 atoms in the conventional cell
Cell: a = 5.282 Å, b = 5.296 Å, c = 8.143 Å, α = 100.26 °, β = 90.27 °, γ = 106.33 °
Li ×2 at 0.2658 0.9580 0.4277; neighbours 4 O at 1.92–2.12 Å
Li ×2 at 0.2284 0.9509 0.0555; neighbours 5 O at 1.94–2.27 Å
Li ×2 at 0.7568 0.9388 0.2466; neighbours 4 O at 1.96–2.03 Å
Co ×1 at 0.5000 0.5000 0.5000; neighbours 4 O at 1.82–1.86 Å
Co ×2 at 0.2917 0.4798 0.0959; neighbours 4 O at 1.81–1.85 Å
Co ×2 at 0.8905 0.4673 0.2976; neighbours 4 O at 1.81–1.86 Å
O ×2 at 0.3660 0.7716 0.6055; neighbours 2 Co at 1.86 Å, 3 Li at 2.03–2.12 Å
O ×2 at 0.5559 0.7492 0.0365; neighbours 2 Co at 1.83 Å, 3 Li at 1.95–2.27 Å
O ×2 at 0.1450 0.7174 0.2185; neighbours 2 Co at 1.81 Å, 2 Li at 1.92–1.94 Å
O ×2 at 0.7758 0.7310 0.4214; neighbours 2 Co at 1.82 Å, 2 Li at 1.94–1.97 Å
O ×2 at 0.9878 0.7818 0.8453; neighbours 2 Co at 1.85 Å, 3 Li at 1.96–2.11 Å
Volume 214.7 Å³ per formula unit, formation energy -1.580 eV/atom

Li5Co3O8
Space group P1 (No. 1), 16 atoms in the conventional cell
Cell: a = 4.837 Å, b = 5.604 Å, c = 5.665 Å, α = 60.36 °, β = 72.99 °, γ = 89.93 °
Li ×1 at 0.4946 0.2533 0.5029; neighbours 6 O at 2.05–2.15 Å
Li ×1 at 0.9969 0.4981 0.5049; neighbours 6 O at 1.96–2.10 Å
Li ×1 at 0.0122 0.0017 0.4940; neighbours 6 O at 2.00–2.08 Å
Li ×1 at 0.4986 0.7442 0.5043; neighbours 6 O at 2.04–2.13 Å
Li ×1 at 0.4975 0.2531 0.9946; neighbours 6 O at 1.99–2.06 Å
Co ×1 at 0.9959 0.0042 0.0014; neighbours 6 O at 1.83–1.94 Å
Co ×1 at 0.9984 0.4958 0.0013; neighbours 6 O at 1.85–1.94 Å
Co ×1 at 0.4995 0.7488 0.0006; neighbours 6 O at 1.86–1.91 Å
O ×1 at 0.2210 0.3643 0.7713; neighbours 2 Co at 1.88 Å, 4 Li at 1.96–2.06 Å
O ×1 at 0.7495 0.6272 0.7781; neighbours 2 Co at 1.86–1.89 Å, 4 Li at 1.99–2.10 Å
O ×1 at 0.7522 0.0941 0.7780; neighbours 2 Co at 1.87 Å, 4 Li at 2.00–2.13 Å
O ×1 at 0.2414 0.8603 0.7811; neighbours 3 Co at 1.91–1.93 Å, 3 Li at 2.07 Å
O ×1 at 0.7848 0.1367 0.2227; neighbours 2 Co at 1.83–1.85 Å, 4 Li at 2.00–2.15 Å
O ×1 at 0.2527 0.4045 0.2210; neighbours 2 Co at 1.86–1.89 Å, 4 Li at 1.99–2.10 Å
O ×1 at 0.2518 0.8759 0.2195; neighbours 2 Co at 1.87–1.89 Å, 4 Li at 1.99–2.13 Å
O ×1 at 0.7529 0.6380 0.2240; neighbours 3 Co at 1.90–1.94 Å, 3 Li at 2.04–2.10 Å
Volume 125.7 Å³ per formula unit, formation energy -1.726 eV/atom

Li4Co3O7
Space group C2 (No. 5), 56 atoms in the conventional cell
Cell: a = 14.720 Å, b = 2.800 Å, c = 12.200 Å, β = 118.37 °
Li ×4 at 0.5723 0.4996 0.8573; neighbours 6 O at 1.97–2.10 Å
Li ×4 at 0.8612 0.5012 0.2963; neighbours 6 O at 2.03–2.18 Å
Li ×2 at 0.5000 0.9997 0.0000; neighbours 6 O at 2.07–2.09 Å
Li ×4 at 0.7889 0.0080 0.4308; neighbours 6 O at 1.95–2.17 Å
Li ×2 at 0.0000 0.9930 0.5000; neighbours 6 O at 2.00–2.05 Å
Co ×4 at 0.4300 0.9955 0.6394; neighbours 6 O at 1.78–1.96 Å
Co ×4 at 0.7145 0.9997 0.0719; neighbours 6 O at 1.91 Å
Co ×4 at 0.3573 0.4989 0.7856; neighbours 6 O at 1.90 Å
O ×4 at 0.5253 0.5065 0.6766; neighbours 2 Co at 1.86–1.90 Å, 4 Li at 1.97–2.09 Å
O ×4 at 0.3105 1.0000 0.0968; neighbours 3 Co at 1.91 Å, 3 Li at 2.08–2.18 Å
O ×4 at 0.1069 0.5049 0.5224; neighbours 1 Co at 1.78 Å, 5 Li at 1.95–2.05 Å
O ×4 at 0.4536 0.9985 0.8113; neighbours 3 Co at 1.91–1.96 Å, 3 Li at 2.07–2.10 Å
O ×4 at 0.7391 0.9987 0.2404; neighbours 3 Co at 1.91 Å, 3 Li at 2.08–2.12 Å
O ×4 at 0.3822 0.4998 0.9540; neighbours 3 Co at 1.91 Å, 3 Li at 2.07–2.09 Å
O ×4 at 0.6655 0.4937 0.3811; neighbours 3 Co at 1.90–1.92 Å, 3 Li at 2.06–2.17 Å
Volume 110.6 Å³ per formula unit, formation energy -1.731 eV/atom

LiCo2O4
Space group C2/m (No. 12), 14 atoms in the conventional cell
Cell: a = 10.720 Å, b = 2.781 Å, c = 4.794 Å, β = 115.85 °
Li ×2 at 0.5000 0.0000 0.5000; neighbours 6 O at 2.13 Å
Co ×4 at 0.2581 0.5000 0.7605; neighbours 6 O at 1.86–1.90 Å
O ×4 at 0.3508 0.5000 0.5044; neighbours 3 Co at 1.89–1.90 Å, 2 Li at 2.13 Å
O ×4 at 0.3530 0.0000 0.0265; neighbours 3 Co at 1.86–1.88 Å, 1 Li at 2.13 Å
Volume 64.3 Å³ per formula unit, formation energy -1.414 eV/atom

Li3CoO3
Space group P4_2/mnm (No. 136), 28 atoms in the conventional cell
Cell: a = 8.705 Å, c = 3.537 Å
Li ×8 at 0.3573 0.1009 0.5000; neighbours 4 O at 1.88–2.23 Å
Li ×4 at 0.1694 0.1694 0.0000; neighbours 4 O at 1.90–1.96 Å
Co ×4 at 0.8863 0.1137 0.5000; neighbours 4 O at 1.80–1.88 Å
O ×4 at 0.1015 0.1015 0.5000; neighbours 2 Co at 1.88 Å, 4 Li at 1.96–2.23 Å
O ×8 at 0.6793 0.1121 0.5000; neighbours 1 Co at 1.80 Å, 4 Li at 1.88–1.91 Å
Volume 67.0 Å³ per formula unit, formation energy -1.803 eV/atom
Same arrangement of atoms: Li3AuO3, Li3FeO3, Li3CuO3, Li3MnO3

LiCo2O4
Space group Fd-3m (No. 227), 56 atoms in the conventional cell, origin choice 2
Cell: a = 7.935 Å
Li ×8 at 0.3750 0.8750 0.3750; neighbours 4 O at 1.90 Å
Co ×16 at 0.5000 0.0000 0.0000; neighbours 6 O at 1.89 Å
O ×32 at 0.4869 0.9869 0.7631; neighbours 3 Co at 1.89 Å, 1 Li at 1.90 Å
Volume 62.4 Å³ per formula unit, formation energy -1.479 eV/atom
Same arrangement of atoms: CaBi2O4, NaCr2S4, LiTi2O4, Lu2MnS4